Crystal structure (calculated, from a machine-learned potential, ±3 kJ/mol per atom)

BaFe2O4
Space group Pnma (No. 62), 112 atoms in the conventional cell
Cell: a = 10.832 Å, b = 17.239 Å, c = 9.337 Å
Ba ×4 at 0.6455 0.7500 0.2150
Ba ×8 at 0.8816 0.4869 0.7810
Ba ×4 at 0.1161 0.2500 0.2627
Fe ×8 at 0.1355 0.9063 0.5895
Fe ×8 at 0.8916 0.8856 0.4095
Fe ×8 at 0.6394 0.6477 0.5907
Fe ×8 at 0.8843 0.8522 0.0680
O ×8 at 0.1012 0.0093 0.6215
O ×8 at 0.0118 0.1474 0.4370
O ×8 at 0.2670 0.3829 0.2507
O ×8 at 0.0114 0.4025 0.0617
O ×4 at 0.6569 0.2500 0.5203
O ×8 at 0.7292 0.8988 0.0789
O ×4 at 0.6071 0.7500 0.6314
O ×8 at 0.7741 0.1426 0.9180
O ×8 at 0.9671 0.8502 0.2420
Volume 109.0 Å³ per formula unit, formation energy -1459 kJ/mol